Crystal structures of KBaGdWO6 (calculated, from a machine-learned potential, ±1.5 kcal/mol)

1) P4_2/mmc, 146.4 Å³ per formula unit, relative energy 0.0 kcal/mol; a = 5.914 Å, c = 8.370 Å
   K (0.000, 0.000, 0.250): 12 O at 2.96–3.00 Å
   Ba (0.500, 0.500, 0.750): 12 O at 2.93–2.96 Å
   Gd (0.500, 0.000, 0.500): 6 O at 2.26 Å
   W (0.500, 0.000, 0.000): 6 O at 1.92 Å
   O (0.276, 0.764, 0.000): 1 W at 1.92 Å, 1 Gd at 2.26 Å, 2 Ba at 2.93 Å, 2 K at 3.00 Å
   O (0.500, 0.000, 0.771): 1 W at 1.92 Å, 1 Gd at 2.27 Å, 2 Ba at 2.96 Å, 2 K at 2.96 Å
2) F-43m, 146.2 Å³ per formula unit, relative energy 0.7 kcal/mol; a = 8.362 Å
   K (0.750, 0.750, 0.750): 12 O at 2.96 Å
   Ba (0.750, 0.750, 0.250): 12 O at 2.96 Å
   Gd (0.500, 0.500, 0.500): 6 O at 2.26 Å
   W (0.500, 0.000, 0.500): 6 O at 1.92 Å
   O (0.270, 0.000, 0.500): 1 W at 1.92 Å, 1 Gd at 2.26 Å, 2 K at 2.96 Å, 2 Ba at 2.96 Å